Relaxed crystal structures (calculated, ±0.7 kcal/mol per atom)

### Ba2Ni3AlO7
Space group P2 (No. 3), 13 atoms in the conventional cell
Cell: a = 4.029 Å, b = 3.981 Å, c = 10.484 Å, β = 99.35 °
Ba ×2 at 0.4099 0.5041 0.3048; neighbours 10 O at 2.70–3.09 Å
Al ×1 at 0.5000 0.3821 0.0000; neighbours 4 O at 1.74–1.84 Å
Ni ×2 at 0.8672 0.9913 0.1284; neighbours 6 O at 1.95–2.33 Å
Ni ×1 at 0.0000 0.0037 0.5000; neighbours 4 O at 1.78–2.02 Å
O ×1 at 0.5000 0.0187 0.5000; neighbours 2 Ni at 2.02 Å, 4 Ba at 2.79–2.88 Å
O ×2 at 0.8165 0.5053 0.1239; neighbours 1 Al at 1.74 Å, 2 Ni at 1.95–2.06 Å, 2 Ba at 2.70–2.80 Å
O ×2 at 0.3300 0.0492 0.0920; neighbours 1 Al at 1.84 Å, 3 Ni at 1.98–2.33 Å, 2 Ba at 2.85–3.09 Å
O ×2 at 0.9252 0.9977 0.3276; neighbours 2 Ni at 1.78–2.06 Å, 4 Ba at 2.81–2.88 Å
Volume 165.9 Å³ per formula unit, formation energy -609 kcal/mol

### BaNi4AlO7
Space group P6_3mc (No. 186), 26 atoms in the conventional cell
Cell: a = 5.977 Å, c = 9.607 Å
Ba ×2 at 0.3333 0.6667 0.0124; neighbours 12 O at 2.87–3.05 Å
Al ×2 at 0.3333 0.6667 0.3838; neighbours 6 O at 1.92–1.94 Å
Ni ×6 at 0.1802 0.3603 0.6933; neighbours 4 O at 1.89–1.92 Å
Ni ×2 at 0.0000 0.0000 0.9415; neighbours 4 O at 1.93 Å
O ×6 at 0.1796 0.3592 0.4953; neighbours 2 Ni at 1.90–1.93 Å, 1 Al at 1.92 Å, 2 Ba at 3.00 Å
O ×2 at 0.0000 0.0000 0.2394; neighbours 4 Ni at 1.92–1.94 Å
O ×6 at 0.5162 0.0324 0.7637; neighbours 2 Ni at 1.89 Å, 1 Al at 1.94 Å, 2 Ba at 2.87–3.05 Å
Volume 148.6 Å³ per formula unit, formation energy -525 kcal/mol
Same arrangement of atoms: BaCo4AlO7, NaBe4SbO7, KZn4SbO7, BaCu4AlO7

### BaAl2O8
Space group P1 (No. 1), 22 atoms in the conventional cell
Cell: a = 6.715 Å, b = 7.230 Å, c = 7.868 Å, α = 86.02 °, β = 85.79 °, γ = 67.71 °
Ba ×1 at 0.7511 0.7462 0.3047; neighbours 10 O at 2.68–3.58 Å
Ba ×1 at 0.2218 0.3328 0.6509; neighbours 12 O at 2.64–3.41 Å
Al ×1 at 0.0748 0.1784 0.2290; neighbours 5 O at 1.76–1.93 Å
Al ×1 at 0.9377 0.8595 0.7615; neighbours 6 O at 1.80–2.01 Å
Al ×1 at 0.8418 0.1913 0.5140; neighbours 5 O at 1.80–2.07 Å
Al ×1 at 0.1628 0.8495 0.4762; neighbours 5 O at 1.81–1.91 Å
O ×1 at 0.6244 0.3751 0.6302; neighbours 1 O at 1.46 Å, 1 Al at 1.80 Å, 1 Ba at 2.83 Å
O ×1 at 0.3555 0.6354 0.3529; neighbours 1 O at 1.34 Å, 1 Al at 1.88 Å, 2 Ba at 3.04–3.40 Å
O ×1 at 0.9696 0.2192 0.0111; neighbours 1 O at 1.36 Å, 1 Al at 1.86 Å, 1 Ba at 3.41 Å
O ×1 at 0.1862 0.6604 0.8160; neighbours 1 Al at 1.80 Å, 1 Ba at 2.70 Å
O ×1 at 0.1108 0.3131 0.0159; neighbours 1 O at 1.36 Å, 1 Al at 1.93 Å, 1 Ba at 2.92 Å
O ×1 at 0.7598 0.7675 0.9386; neighbours 1 O at 1.36 Å, 1 Al at 2.01 Å, 1 Ba at 2.87 Å
O ×1 at 0.3539 0.0256 0.2417; neighbours 1 O at 1.51 Å, 1 Al at 1.78 Å, 1 Ba at 2.72 Å
O ×1 at 0.8218 0.9130 0.9876; neighbours 1 O at 1.36 Å, 1 Al at 1.89 Å, 1 Ba at 2.78 Å
O ×1 at 0.9416 0.3547 0.3832; neighbours 2 Al at 1.76–1.80 Å, 2 Ba at 2.68–2.88 Å
O ×1 at 0.0003 0.7161 0.5719; neighbours 2 Al at 1.81 Å, 2 Ba at 2.65–2.73 Å
O ×1 at 0.9526 0.0142 0.3392; neighbours 3 Al at 1.82–1.86 Å, 1 Ba at 2.79 Å
O ×1 at 0.0481 0.0361 0.6525; neighbours 3 Al at 1.80–1.91 Å, 1 Ba at 2.80 Å
O ×1 at 0.6118 0.2300 0.7642; neighbours 2 O at 1.46–1.48 Å, 1 Ba at 2.64 Å
O ×1 at 0.2470 0.5562 0.2644; neighbours 1 O at 1.34 Å, 2 Ba at 3.08–3.37 Å
O ×1 at 0.6687 0.0504 0.6634; neighbours 1 O at 1.48 Å, 2 Al at 1.98–2.07 Å, 2 Ba at 2.92–3.58 Å
O ×1 at 0.3583 0.9751 0.4308; neighbours 1 O at 1.51 Å, 1 Al at 1.86 Å, 2 Ba at 2.69–3.02 Å
Volume 176.1 Å³ per formula unit, formation energy -456 kcal/mol

* * *

Relaxed crystal structures (±0.03 eV/atom)

BaAl2O6
Space group P2_12_12_1 (No. 19), 72 atoms in the conventional cell
Cell: a = 7.591 Å, b = 11.089 Å, c = 13.259 Å
Ba ×4 at 0.1287 0.3902 0.8350; neighbours 9 O at 2.65–3.53 Å
Ba ×4 at 0.8701 0.6245 0.1514; neighbours 10 O at 2.63–3.55 Å
Al ×4 at 0.1123 0.4021 0.5413; neighbours 5 O at 1.77–1.96 Å
Al ×4 at 0.8987 0.6133 0.4708; neighbours 4 O at 1.74–1.79 Å
Al ×4 at 0.2586 0.1375 0.6096; neighbours 5 O at 1.76–1.89 Å
Al ×4 at 0.7377 0.8546 0.4037; neighbours 5 O at 1.72–2.27 Å
O ×4 at 0.1472 0.0430 0.7002; neighbours 1 Al at 1.80 Å, 2 Ba at 2.73–3.19 Å
O ×4 at 0.8600 0.9766 0.3549; neighbours 1 O at 1.53 Å, 1 Al at 1.76 Å, 2 Ba at 2.63–3.41 Å
O ×4 at 0.3414 0.4647 0.5412; neighbours 1 O at 1.53 Å, 2 Al at 1.87–2.27 Å, 2 Ba at 2.81–3.18 Å
O ×4 at 0.7337 0.5000 0.4739; neighbours 2 Al at 1.77–1.89 Å, 2 Ba at 2.84–3.53 Å
O ×4 at 0.3170 0.2531 0.7012; neighbours 1 Al at 1.82 Å, 2 Ba at 2.74–2.81 Å
O ×4 at 0.6943 0.7464 0.3066; neighbours 1 Al at 1.79 Å, 2 Ba at 2.80–2.91 Å
O ×4 at 0.9927 0.3668 0.6519; neighbours 1 Al at 1.77 Å, 2 Ba at 2.65–2.76 Å
O ×4 at 0.0074 0.6125 0.3513; neighbours 1 Al at 1.79 Å, 2 Ba at 2.77–2.85 Å
O ×4 at 0.1692 0.2466 0.5284; neighbours 2 Al at 1.76–1.79 Å, 1 Ba at 2.76 Å
O ×4 at 0.8283 0.7601 0.4929; neighbours 2 Al at 1.72–1.74 Å, 1 Ba at 2.72 Å
O ×4 at 0.4805 0.0858 0.5751; neighbours 2 Al at 1.84 Å, 1 Ba at 3.55 Å
O ×4 at 0.5443 0.9297 0.4339; neighbours 3 Al at 1.73–1.96 Å
Volume 139.5 Å³ per formula unit, formation energy -2.159 eV/atom

---

Ba4Al2O7
Space group Cmce (No. 64), 208 atoms in the conventional cell
Cell: a = 11.212 Å, b = 11.662 Å, c = 27.068 Å
Ba ×16 at 0.2786 0.7476 0.0883; neighbours 9 O at 2.69–3.42 Å
Ba ×8 at 0.1999 0.0000 0.0000; neighbours 6 O at 2.60–2.73 Å
Ba ×8 at 0.5000 0.9962 0.6028; neighbours 8 O at 2.52–3.63 Å
Ba ×8 at 0.5000 0.5000 0.5702; neighbours 10 O at 2.78–3.63 Å
Ba ×8 at 0.5000 0.7579 0.3319; neighbours 6 O at 2.54–2.66 Å
Ba ×8 at 0.2500 0.2175 0.7500; neighbours 8 O at 2.65–2.92 Å
Ba ×8 at 0.5000 0.0268 0.2492; neighbours 8 O at 2.56–3.27 Å
Al ×8 at 0.5000 0.8042 0.1742; neighbours 4 O at 1.73–1.76 Å
Al ×16 at 0.2342 0.0009 0.3412; neighbours 4 O at 1.75–1.78 Å
Al ×8 at 0.5000 0.2372 0.0084; neighbours 4 O at 1.75–1.79 Å
O ×8 at 0.5000 0.2511 0.7659; neighbours 1 Al at 1.74 Å, 5 Ba at 2.63–3.27 Å
O ×8 at 0.5000 0.7142 0.1235; neighbours 1 Al at 1.73 Å, 4 Ba at 2.52–3.63 Å
O ×8 at 0.5000 0.2483 0.0742; neighbours 1 Al at 1.79 Å, 5 Ba at 2.54–3.15 Å
O ×16 at 0.6245 0.1051 0.8313; neighbours 2 Al at 1.76 Å, 4 Ba at 2.92–3.25 Å
O ×16 at 0.3755 0.3502 0.4910; neighbours 1 Al at 1.79 Å, 5 Ba at 2.64–3.35 Å
O ×16 at 0.3147 0.8672 0.8184; neighbours 1 Al at 1.75 Å, 4 Ba at 2.56–3.04 Å
O ×16 at 0.7456 0.0123 0.4062; neighbours 1 Al at 1.78 Å, 5 Ba at 2.60–3.11 Å
O ×16 at 0.6361 0.0586 0.6841; neighbours 1 Al at 1.75 Å, 4 Ba at 2.56–2.87 Å
O ×8 at 0.5000 0.6264 0.0189; neighbours 1 Al at 1.75 Å, 6 Ba at 2.69–3.63 Å
Volume 221.2 Å³ per formula unit, formation energy -3.227 eV/atom

---

BaAl2O6
Space group Pbca (No. 61), 72 atoms in the conventional cell
Cell: a = 7.195 Å, b = 11.196 Å, c = 13.003 Å
Ba ×8 at 0.1032 0.6356 0.8573; neighbours 11 O at 2.69–3.07 Å
Al ×8 at 0.1581 0.6098 0.5289; neighbours 4 O at 1.72–1.81 Å
Al ×8 at 0.3095 0.8727 0.6162; neighbours 5 O at 1.78–1.90 Å
O ×8 at 0.2528 0.0083 0.6981; neighbours 1 Al at 1.90 Å, 2 Ba at 2.72–3.02 Å
O ×8 at 0.3140 0.4870 0.5413; neighbours 2 Al at 1.78–1.84 Å, 2 Ba at 2.82–2.97 Å
O ×8 at 0.2943 0.7702 0.7220; neighbours 1 Al at 1.79 Å, 2 Ba at 2.69–2.88 Å
O ×8 at 0.9966 0.5903 0.6348; neighbours 1 Al at 1.81 Å, 2 Ba at 2.88–3.04 Å
O ×8 at 0.2670 0.7462 0.5365; neighbours 2 Al at 1.72–1.78 Å, 2 Ba at 2.93–3.05 Å
O ×8 at 0.5486 0.9003 0.5904; neighbours 2 Al at 1.74–1.78 Å, 1 Ba at 3.07 Å
Volume 130.9 Å³ per formula unit, formation energy -2.085 eV/atom

---

BaAl5O9
Space group P6_3mc (No. 186), 30 atoms in the conventional cell
Cell: a = 5.637 Å, c = 13.258 Å
Ba ×2 at 0.6667 0.3333 0.7514; neighbours 9 O at 2.75–3.25 Å
Al ×6 at 0.4918 0.9837 0.9968; neighbours 6 O at 1.81–1.93 Å
Al ×2 at 0.0000 0.0000 0.6219; neighbours 4 O at 1.73–1.77 Å
Al ×2 at 0.0000 0.0000 0.3818; neighbours 4 O at 1.72–1.78 Å
O ×2 at 0.0000 0.0000 0.7522; neighbours 2 Al at 1.72 Å, 3 Ba at 3.25 Å
O ×6 at 0.8273 0.6545 0.5808; neighbours 3 Al at 1.77–1.91 Å, 1 Ba at 2.75 Å
O ×6 at 0.1737 0.3474 0.4233; neighbours 3 Al at 1.78–1.91 Å, 1 Ba at 2.76 Å
O ×2 at 0.6667 0.3333 0.4255; neighbours 3 Al at 1.81 Å
O ×2 at 0.3333 0.6667 0.5643; neighbours 3 Al at 1.93 Å
Volume 182.5 Å³ per formula unit, formation energy -3.249 eV/atom

---

BaAlO5
Space group P-1 (No. 2), 14 atoms in the conventional cell
Cell: a = 5.025 Å, b = 5.392 Å, c = 7.807 Å, α = 102.73 °, β = 93.39 °, γ = 91.40 °
Ba ×2 at 0.2514 0.1770 0.3366; neighbours 11 O at 2.66–3.52 Å
Al ×2 at 0.3502 0.3778 0.8427; neighbours 6 O at 1.81–1.91 Å
O ×2 at 0.1967 0.3417 0.0396; neighbours 1 O at 1.55 Å, 1 Al at 1.81 Å, 1 Ba at 2.66 Å
O ×2 at 0.1551 0.4626 0.6629; neighbours 1 Al at 1.81 Å, 3 Ba at 2.75–3.52 Å
O ×2 at 0.5627 0.3180 0.6548; neighbours 1 Al at 1.84 Å, 3 Ba at 2.80–2.86 Å
O ×2 at 0.2337 0.0750 0.6877; neighbours 1 Al at 1.86 Å, 3 Ba at 2.74–2.95 Å
O ×2 at 0.5006 0.7086 0.9502; neighbours 1 O at 1.55 Å, 2 Al at 1.90–1.91 Å, 1 Ba at 2.80 Å
Volume 102.9 Å³ per formula unit, formation energy -1.585 eV/atom

---

BaAl2O4
Space group P6_3 (No. 173), 56 atoms in the conventional cell
Cell: a = 10.416 Å, c = 8.737 Å
Ba ×6 at 0.4937 0.9915 0.7583; neighbours 9 O at 2.65–3.55 Å
Ba ×2 at 0.0000 0.0000 0.7453; neighbours 9 O at 2.76–2.97 Å
Al ×2 at 0.6667 0.3333 0.0461; neighbours 4 O at 1.76 Å
Al ×2 at 0.6667 0.3333 0.4485; neighbours 4 O at 1.74–1.76 Å
Al ×6 at 0.8461 0.6722 0.9512; neighbours 4 O at 1.74–1.76 Å
Al ×6 at 0.8447 0.6691 0.5643; neighbours 4 O at 1.74 Å
O ×2 at 0.6667 0.3333 0.2472; neighbours 2 Al at 1.76 Å, 3 Ba at 2.93 Å
O ×6 at 0.8905 0.6799 0.7577; neighbours 2 Al at 1.74 Å, 3 Ba at 2.69–3.55 Å
O ×6 at 0.8214 0.4991 0.5030; neighbours 2 Al at 1.74 Å, 2 Ba at 2.78–2.95 Å
O ×6 at 0.5028 0.8191 0.4892; neighbours 2 Al at 1.76 Å, 2 Ba at 2.81–2.99 Å
O ×6 at 0.3145 0.0001 0.5476; neighbours 2 Al at 1.75 Å, 2 Ba at 2.65–3.20 Å
O ×6 at 0.1763 0.9966 0.9800; neighbours 2 Al at 1.74 Å, 2 Ba at 2.76–2.97 Å
Volume 102.6 Å³ per formula unit, formation energy -3.475 eV/atom